# SrCaSn polymorphs (computed, from a machine-learned potential, ±7 meV/atom)

a) F-43m, 111.2 Å³ per formula unit, energy above the lowest 705 meV/atom; a = 7.633 Å
   Sr (0.750, 0.750, 0.750): 4 Sn at 3.31 Å, 4 Ca at 3.31 Å
   Ca (0.500, 0.000, 0.500): 4 Sr at 3.31 Å, 6 Sn at 3.82 Å
   Sn (0.000, 0.500, 0.000): 4 Sr at 3.31 Å, 6 Ca at 3.82 Å
b) Pnma, 102.9 Å³ per formula unit, energy above the lowest 0 meV/atom; a = 8.391 Å, b = 5.118 Å, c = 9.590 Å
   Sr (0.978, 0.750, 0.681): 5 Sn at 3.46–3.71 Å, 6 Ca at 3.78–3.95 Å, 4 Sr at 4.33–4.40 Å
   Ca (0.852, 0.750, 0.070): 4 Sn at 3.18–3.25 Å, 6 Sr at 3.78–3.95 Å, 2 Ca at 3.81 Å
   Sn (0.737, 0.750, 0.389): 4 Ca at 3.18–3.25 Å, 5 Sr at 3.46–3.71 Å

---

# SrSnP2O8 polymorphs

a) C2/c, 157.0 Å³ per formula unit, relative energy 0 meV/atom; a = 16.612 Å, b = 5.210 Å, c = 8.067 Å, β = 115.9 °
   Sr: 8 O at 2.59–2.73 Å
   Sn: 6 O at 1.98–2.05 Å
   P: 4 O at 1.50–1.56 Å
   O: 1 P at 1.50–1.56 Å, 0 to 1 Sn at 1.98–2.05 Å, 0 to 2 Sr at 2.59–2.73 Å
b) P-1, 154.1 Å³ per formula unit, relative energy 147 meV/atom; a = 5.539 Å, b = 6.759 Å, c = 9.128 Å, α = 110.6 °, β = 99.8 °, γ = 97.6 °
   Sr: 9 O at 2.39–3.27 Å
   Sn: 6 O at 1.94–2.31 Å
   P: 4 O at 1.49–1.61 Å
   O: 1 P at 1.49–1.61 Å, 0 to 2 Sr at 2.39–3.27 Å, 0 to 2 Sn at 1.94–2.31 Å

---

# Crystal structures (±6 kJ/mol per atom)

SrNiSn3
Space group I4mm (No. 107), 10 atoms in the conventional cell
Cell: a = 4.705 Å, c = 10.826 Å
Sr ×2 at 0.5000 0.5000 0.4989; neighbours 12 Sn at 3.42–3.59 Å, 5 Ni at 3.72 Å, 4 Sr at 4.71 Å
Ni ×2 at 0.0000 0.0000 0.3425; neighbours 5 Sn at 2.48–2.56 Å, 5 Sr at 3.72 Å
Sn ×2 at 0.5000 0.5000 0.0715; neighbours 1 Ni at 2.48 Å, 4 Sn at 3.04 Å, 4 Sr at 3.42 Å
Sn ×4 at 0.5000 0.0000 0.2496; neighbours 2 Ni at 2.56 Å, 6 Sn at 3.04–3.33 Å, 4 Sr at 3.58 Å
Volume 119.9 Å³ per formula unit, formation energy -237 kJ/mol
Same arrangement of atoms: BaNiSn3, SrPdSn3

LiAcTl2
Space group Fm-3m (No. 225), 16 atoms in the conventional cell
Cell: a = 7.666 Å
Li ×4 at 0.0000 0.0000 0.0000; neighbours 8 Tl at 3.32 Å, 6 Ac at 3.83 Å
Ac ×4 at 0.5000 0.5000 0.5000; neighbours 8 Tl at 3.32 Å, 6 Li at 3.83 Å
Tl ×8 at 0.2500 0.2500 0.2500; neighbours 4 Ac at 3.32 Å, 4 Li at 3.32 Å
Volume 112.6 Å³ per formula unit, formation energy -151 kJ/mol
Same arrangement of atoms: Mg2LaAc, GdDyZn2, YbErPt2, CaTbHg2

PbFe3P4O14
Space group P2_1/c (No. 14), 44 atoms in the conventional cell
Cell: a = 7.532 Å, b = 7.734 Å, c = 9.549 Å, β = 112.17 °
Fe ×4 at 0.8114 0.6231 0.9711; neighbours 6 O at 2.07–2.26 Å
Fe ×2 at 0.0000 0.5000 0.5000; neighbours 6 O at 2.09–2.16 Å
P ×4 at 0.6037 0.5547 0.2022; neighbours 4 O at 1.51–1.60 Å
P ×4 at 0.8878 0.2957 0.1940; neighbours 4 O at 1.51–1.60 Å
Pb ×2 at 0.5000 0.5000 0.5000; neighbours 8 O at 2.59–2.74 Å
O ×4 at 0.4024 0.5146 0.1928; neighbours 1 P at 1.52 Å, 1 Fe at 2.07 Å, 1 Pb at 2.74 Å
O ×4 at 0.6205 0.6763 0.0847; neighbours 1 P at 1.51 Å, 1 Fe at 2.14 Å, 1 Pb at 2.68 Å
O ×4 at 0.7271 0.6142 0.3637; neighbours 1 P at 1.54 Å, 2 Fe at 2.16–2.26 Å, 1 Pb at 2.66 Å
O ×4 at 0.6839 0.3694 0.1800; neighbours 2 P at 1.60 Å
O ×4 at 0.8443 0.1246 0.1109; neighbours 1 P at 1.51 Å, 1 Fe at 2.09 Å, 1 Pb at 2.59 Å
O ×4 at 0.9712 0.4227 0.1143; neighbours 1 P at 1.52 Å, 2 Fe at 2.12 Å
O ×4 at 0.0005 0.2848 0.3631; neighbours 1 P at 1.52 Å, 2 Fe at 2.09–2.12 Å
Volume 257.6 Å³ per formula unit, formation energy -4747 kJ/mol

CaPd2Si2
Space group I4/mmm (No. 139), 10 atoms in the conventional cell
Cell: a = 4.180 Å, c = 9.812 Å
Ca ×2 at 0.0000 0.0000 0.0000; neighbours 8 Si at 3.19 Å, 8 Pd at 3.22 Å, 4 Ca at 4.18 Å
Si ×4 at 0.5000 0.5000 0.8788; neighbours 1 Si at 2.38 Å, 4 Pd at 2.44 Å, 4 Ca at 3.19 Å
Pd ×4 at 0.0000 0.5000 0.7500; neighbours 4 Si at 2.44 Å, 4 Pd at 2.96 Å, 4 Ca at 3.22 Å
Volume 85.7 Å³ per formula unit, formation energy -370 kJ/mol
Same arrangement of atoms: UPd2Ge2, EuAu2Si2, SrAu2Si2

Mg14CrCO16
Space group Pmm2 (No. 25), 32 atoms in the conventional cell
Cell: a = 8.411 Å, b = 8.629 Å, c = 4.115 Å
Mg ×1 at 0.0000 0.5000 0.0034; neighbours 6 O at 2.06–2.14 Å
Mg ×1 at 0.0000 0.0000 0.0020; neighbours 6 O at 1.96–2.20 Å
Mg ×2 at 0.5000 0.7503 0.5062; neighbours 6 O at 2.07–2.24 Å
Mg ×2 at 0.0000 0.7513 0.5030; neighbours 6 O at 2.06–2.17 Å
Mg ×2 at 0.7517 0.5000 0.5037; neighbours 6 O at 2.06–2.18 Å
Mg ×2 at 0.7547 0.0000 0.5028; neighbours 6 O at 2.05–2.22 Å
Mg ×4 at 0.7459 0.7577 0.0029; neighbours 6 O at 2.06–2.22 Å
Cr ×1 at 0.5000 0.5000 0.0054; neighbours 6 O at 1.90–2.06 Å
C ×1 at 0.5000 0.0000 0.0402; neighbours 1 O at 1.32 Å
O ×2 at 0.7452 0.5000 0.0037; neighbours 5 Mg at 2.06–2.22 Å, 1 Cr at 2.06 Å
O ×2 at 0.7666 0.0000 0.0004; neighbours 5 Mg at 1.96–2.10 Å
O ×4 at 0.7465 0.7528 0.5034; neighbours 6 Mg at 2.06–2.18 Å
O ×1 at 0.5000 0.5000 0.5047; neighbours 2 Cr at 2.05 Å, 4 Mg at 2.12–2.16 Å
O ×1 at 0.5000 0.0000 0.3602; neighbours 1 C at 1.32 Å, 4 Mg at 2.22–2.24 Å
O ×1 at 0.0000 0.5000 0.5034; neighbours 6 Mg at 2.06–2.17 Å
O ×1 at 0.0000 0.0000 0.5017; neighbours 6 Mg at 2.06–2.15 Å
O ×2 at 0.5000 0.7204 0.0044; neighbours 1 Cr at 1.90 Å, 4 Mg at 2.07–2.09 Å
O ×2 at 0.0000 0.7446 0.0030; neighbours 6 Mg at 2.06–2.20 Å
Volume 298.6 Å³ per formula unit, formation energy -8487 kJ/mol

TiV3P6O24
Space group P1 (No. 1), 34 atoms in the conventional cell
Cell: a = 8.308 Å, b = 8.325 Å, c = 8.554 Å, α = 61.04 °, β = 61.56 °, γ = 60.10 °
Ti ×1 at 0.1408 0.1397 0.5778; neighbours 6 O at 1.90–1.94 Å
V ×1 at 0.8620 0.8627 0.4170; neighbours 6 O at 1.79–1.95 Å
V ×1 at 0.6393 0.6383 0.0838; neighbours 6 O at 1.83–1.91 Å
V ×1 at 0.3662 0.3624 0.9095; neighbours 6 O at 1.78–1.95 Å
P ×1 at 0.5313 0.2525 0.2509; neighbours 4 O at 1.50–1.58 Å
P ×1 at 0.2543 0.9646 0.2507; neighbours 4 O at 1.51–1.58 Å
P ×1 at 0.9704 0.5300 0.2477; neighbours 4 O at 1.50–1.57 Å
P ×1 at 0.0272 0.4782 0.7509; neighbours 4 O at 1.50–1.56 Å
P ×1 at 0.7443 0.0314 0.7465; neighbours 4 O at 1.50–1.56 Å
P ×1 at 0.4773 0.7442 0.7485; neighbours 4 O at 1.51–1.55 Å
O ×1 at 0.5090 0.6823 0.9331; neighbours 1 P at 1.52 Å, 1 V at 1.86 Å
O ×1 at 0.8762 0.4960 0.9356; neighbours 1 P at 1.50 Å, 1 V at 1.91 Å
O ×1 at 0.6976 0.0454 0.2834; neighbours 1 P at 1.58 Å, 1 V at 1.79 Å
O ×1 at 0.6852 0.8782 0.9262; neighbours 1 P at 1.50 Å, 1 V at 1.90 Å
O ×1 at 0.6005 0.3949 0.2388; neighbours 1 P at 1.50 Å, 1 V at 1.90 Å
O ×1 at 0.3471 0.2459 0.4140; neighbours 1 P at 1.51 Å, 1 Ti at 1.92 Å
O ×1 at 0.0480 0.9703 0.2824; neighbours 1 P at 1.58 Å, 1 V at 1.79 Å
O ×1 at 0.3957 0.7657 0.2340; neighbours 1 P at 1.51 Å, 1 V at 1.89 Å
O ×1 at 0.7709 0.6063 0.2241; neighbours 1 P at 1.53 Å, 1 V at 1.83 Å
O ×1 at 0.0079 0.6706 0.5883; neighbours 1 P at 1.52 Å, 1 V at 1.91 Å
O ×1 at 0.0331 0.3156 0.7121; neighbours 1 P at 1.52 Å, 1 Ti at 1.90 Å
O ×1 at 0.7407 0.0198 0.5760; neighbours 1 P at 1.52 Å, 1 V at 1.92 Å
O ×1 at 0.2487 0.9813 0.4211; neighbours 1 P at 1.51 Å, 1 Ti at 1.93 Å
O ×1 at 0.9700 0.6934 0.2903; neighbours 1 P at 1.57 Å, 1 V at 1.81 Å
O ×1 at 0.9860 0.3433 0.4117; neighbours 1 P at 1.50 Å, 1 Ti at 1.94 Å
O ×1 at 0.2291 0.4160 0.7705; neighbours 1 P at 1.56 Å, 1 V at 1.78 Å
O ×1 at 0.5840 0.2323 0.7668; neighbours 1 P at 1.56 Å, 1 V at 1.78 Å
O ×1 at 0.9360 0.0341 0.7222; neighbours 1 P at 1.52 Å, 1 Ti at 1.91 Å
O ×1 at 0.6635 0.7421 0.5844; neighbours 1 P at 1.51 Å, 1 V at 1.95 Å
O ×1 at 0.4154 0.5870 0.7662; neighbours 1 P at 1.55 Å, 1 V at 1.80 Å
O ×1 at 0.2928 0.1344 0.0735; neighbours 1 P at 1.52 Å, 1 V at 1.92 Å
O ×1 at 0.3095 0.9382 0.7249; neighbours 1 P at 1.52 Å, 1 Ti at 1.91 Å
O ×1 at 0.1355 0.5078 0.0687; neighbours 1 P at 1.51 Å, 1 V at 1.95 Å
O ×1 at 0.5048 0.2950 0.0682; neighbours 1 P at 1.53 Å, 1 V at 1.90 Å
Volume 426.7 Å³ per formula unit, formation energy -8078 kJ/mol

Mg6CrNi
Space group Amm2 (No. 38), 16 atoms in the conventional cell
Cell: a = 4.648 Å, b = 6.895 Å, c = 9.463 Å
Mg ×4 at 0.0000 0.7378 0.1318; neighbours 2 Ni at 2.84–3.02 Å, 2 Cr at 2.85 Å, 9 Mg at 2.88–3.41 Å
Mg ×2 at 0.0000 0.5000 0.8810; neighbours 10 Mg at 2.88–3.33 Å, 2 Cr at 3.17 Å
Mg ×4 at 0.5000 0.7829 0.8704; neighbours 2 Ni at 2.76 Å, 9 Mg at 2.87–3.41 Å, 2 Cr at 2.89–2.99 Å
Mg ×2 at 0.5000 0.5000 0.6294; neighbours 10 Mg at 2.87–3.33 Å, 2 Cr at 3.45 Å
Cr ×2 at 0.5000 0.5000 0.1093; neighbours 12 Mg at 2.85–3.45 Å
Ni ×2 at 0.0000 0.5000 0.3763; neighbours 8 Mg at 2.76–3.02 Å
Volume 151.6 Å³ per formula unit, formation energy 112 kJ/mol

NbV3O8
Space group P1 (No. 1), 12 atoms in the conventional cell
Cell: a = 3.780 Å, b = 6.415 Å, c = 6.530 Å, α = 105.89 °, β = 90.12 °, γ = 107.13 °
Nb ×1 at 0.6865 0.3912 0.2760; neighbours 6 O at 1.78–2.37 Å
V ×1 at 0.3924 0.7983 0.3201; neighbours 6 O at 1.94–2.09 Å
V ×1 at 0.6549 0.2037 0.6871; neighbours 6 O at 1.73–2.13 Å
V ×1 at 0.3033 0.6161 0.7328; neighbours 6 O at 1.63–2.42 Å
O ×1 at 0.1337 0.2711 0.7014; neighbours 3 V at 1.73–2.13 Å
O ×1 at 0.2254 0.4665 0.3476; neighbours 2 Nb at 1.97 Å, 2 V at 2.09–2.42 Å
O ×1 at 0.3576 0.7245 0.9912; neighbours 2 V at 1.63–2.06 Å
O ×1 at 0.4492 0.8878 0.6314; neighbours 3 V at 1.87–1.96 Å
O ×1 at 0.5581 0.1260 0.3757; neighbours 1 Nb at 1.92 Å, 2 V at 1.94–1.96 Å
O ×1 at 0.6227 0.2634 0.9945; neighbours 1 Nb at 1.78 Å, 1 V at 1.95 Å
O ×1 at 0.7612 0.5295 0.6534; neighbours 3 V at 1.99–2.08 Å, 1 Nb at 2.37 Å
O ×1 at 0.8551 0.7218 0.2887; neighbours 2 V at 1.94 Å, 1 Nb at 2.00 Å
Volume 145.0 Å³ per formula unit, formation energy -3006 kJ/mol